## Crystal structures (calculated, from a machine-learned potential, ±0.03 eV per atom)

LiBa2Mn2O6
Space group P-1 (No. 2), 11 atoms in the conventional cell
Cell: a = 5.084 Å, b = 5.409 Å, c = 5.957 Å, α = 110.87 °, β = 102.51 °, γ = 95.77 °
Ba ×2 at 0.7960 0.2883 0.6151
Li ×1 at 0.5000 0.5000 0.0000
Mn ×1 at 0.5000 0.0000 0.0000
Mn ×1 at 0.0000 0.0000 0.0000
O ×2 at 0.1985 0.7090 0.9014
O ×2 at 0.7238 0.8550 0.2028
O ×2 at 0.6707 0.8214 0.7396
Volume 146.6 Å³ per formula unit, formation energy -26.83 eV per formula unit

LiBa2Mn2O6
Space group Cm (No. 8), 22 atoms in the conventional cell
Cell: a = 9.884 Å, b = 5.601 Å, c = 5.199 Å, β = 94.89 °
Ba ×2 at 0.8332 0.5000 0.7346
Ba ×2 at 0.6750 0.0000 0.2336
Li ×2 at 0.6583 0.0000 0.7286
Mn ×2 at 0.5006 0.5000 0.4982
Mn ×2 at 0.5005 0.5000 0.0068
O ×4 at 0.9330 0.7754 0.2456
O ×2 at 0.8338 0.0000 0.6812
O ×4 at 0.5699 0.2712 0.7715
O ×2 at 0.6591 0.5000 0.3325
Volume 143.4 Å³ per formula unit, formation energy -26.41 eV per formula unit

---

## Crystal structures (±0.03 eV/atom)

LiBa2Mn2P4O14
Space group P1 (No. 1), 23 atoms in the conventional cell
Cell: a = 5.452 Å, b = 7.437 Å, c = 7.906 Å, α = 103.75 °, β = 92.83 °, γ = 92.75 °
Ba ×1; neighbours 10 O at 2.72–3.11 Å
Ba ×1; neighbours 10 O at 2.72–3.15 Å
Li ×1; neighbours 3 O at 1.94–1.98 Å
Mn ×1; neighbours 5 O at 2.07–2.21 Å
Mn ×1; neighbours 5 O at 2.07–2.37 Å
P ×1; neighbours 4 O at 1.50–1.63 Å
P ×1; neighbours 4 O at 1.51–1.64 Å
P ×1; neighbours 4 O at 1.50–1.62 Å
P ×1; neighbours 4 O at 1.50–1.63 Å
O ×1; neighbours 1 P at 1.51 Å, 1 Mn at 2.12 Å, 1 Ba at 2.72 Å
O ×1; neighbours 1 P at 1.51 Å, 1 Mn at 2.14 Å, 1 Ba at 2.79 Å
O ×1; neighbours 1 P at 1.50 Å, 1 Li at 1.97 Å, 2 Ba at 2.74–3.00 Å
O ×1; neighbours 1 P at 1.50 Å, 2 Ba at 2.72–3.13 Å
O ×1; neighbours 1 P at 1.54 Å, 2 Mn at 2.07–2.37 Å, 1 Ba at 2.86 Å
O ×1; neighbours 1 P at 1.53 Å, 2 Mn at 2.21–2.22 Å, 1 Ba at 2.93 Å
O ×1; neighbours 2 P at 1.62 Å, 1 Li at 1.94 Å
O ×1; neighbours 2 P at 1.63–1.64 Å, 1 Li at 1.98 Å
O ×1; neighbours 1 P at 1.52 Å, 1 Mn at 2.20 Å, 2 Ba at 2.83–3.15 Å
O ×1; neighbours 1 P at 1.52 Å, 1 Mn at 2.14 Å, 2 Ba at 2.96–3.05 Å
O ×1; neighbours 1 P at 1.52 Å, 1 Mn at 2.07 Å, 1 Ba at 2.76 Å
O ×1; neighbours 1 P at 1.52 Å, 1 Mn at 2.08 Å, 1 Ba at 2.82 Å
O ×1; neighbours 1 P at 1.51 Å, 3 Ba at 2.86–3.11 Å
O ×1; neighbours 1 P at 1.50 Å, 3 Ba at 2.86–3.00 Å
Volume 310.4 Å³ per formula unit, formation energy -2.672 eV/atom

---

Li2BaMnV2O8
Space group P-3 (No. 147), 14 atoms in the conventional cell
Cell: a = 5.246 Å, c = 7.255 Å
Ba ×1; neighbours 12 O at 2.84–3.03 Å
Li ×2; neighbours 4 O at 1.95–2.01 Å
Mn ×1; neighbours 6 O at 2.16 Å
V ×2; neighbours 4 O at 1.69–1.72 Å
O ×2; neighbours 1 V at 1.69 Å, 1 Li at 2.01 Å, 3 Ba at 3.03 Å
O ×6; neighbours 1 V at 1.72 Å, 1 Li at 1.95 Å, 1 Mn at 2.16 Å, 1 Ba at 2.84 Å
Volume 172.9 Å³ per formula unit, formation energy -2.654 eV/atom